Relaxed crystal structures (computed, ±0.03 eV per atom)

TiReP3O12
Space group P1 (No. 1), 34 atoms in the conventional cell
Cell: a = 8.462 Å, b = 8.464 Å, c = 8.706 Å, α = 90.86 °, β = 118.68 °, γ = 119.35 °
Ti ×1 at 0.2855 0.1370 0.4244; neighbours 6 O at 1.89–1.95 Å
Ti ×1 at 0.2871 0.6387 0.9238; neighbours 6 O at 1.89–1.95 Å
Re ×1 at 0.7081 0.3610 0.0706; neighbours 6 O at 1.90–1.97 Å
Re ×1 at 0.7090 0.8623 0.5700; neighbours 6 O at 1.90–1.97 Å
P ×1 at 0.2149 0.7444 0.2568; neighbours 4 O at 1.51–1.56 Å
P ×1 at 0.7767 0.0268 0.2488; neighbours 4 O at 1.51–1.54 Å
P ×1 at 0.4829 0.4558 0.2374; neighbours 4 O at 1.50–1.55 Å
P ×1 at 0.5122 0.5419 0.7566; neighbours 4 O at 1.51–1.56 Å
P ×1 at 0.2220 0.9717 0.7487; neighbours 4 O at 1.51–1.54 Å
P ×1 at 0.7817 0.2546 0.7372; neighbours 4 O at 1.50–1.55 Å
O ×1 at 0.7592 0.2852 0.8983; neighbours 1 P at 1.54 Å, 1 Re at 1.93 Å
O ×1 at 0.6615 0.5335 0.9473; neighbours 1 P at 1.56 Å, 1 Re at 1.91 Å
O ×1 at 0.1982 0.9143 0.2636; neighbours 1 P at 1.52 Å, 1 Ti at 1.90 Å
O ×1 at 0.3934 0.1566 0.9150; neighbours 1 P at 1.53 Å, 1 Re at 1.97 Å
O ×1 at 0.4125 0.7832 0.4471; neighbours 1 P at 1.56 Å, 1 Re at 1.91 Å
O ×1 at 0.0200 0.5664 0.2380; neighbours 1 P at 1.52 Å, 1 Re at 1.96 Å
O ×1 at 0.9955 0.0686 0.3034; neighbours 1 P at 1.51 Å, 1 Ti at 1.89 Å
O ×1 at 0.7686 0.1975 0.1982; neighbours 1 P at 1.54 Å, 1 Re at 1.90 Å
O ×1 at 0.3909 0.3600 0.6040; neighbours 1 P at 1.51 Å, 1 Ti at 1.93 Å
O ×1 at 0.6606 0.4402 0.2428; neighbours 1 P at 1.55 Å, 1 Re at 1.92 Å
O ×1 at 0.6734 0.7162 0.7376; neighbours 1 P at 1.52 Å, 1 Re at 1.96 Å
O ×1 at 0.2471 0.9917 0.5886; neighbours 1 P at 1.51 Å, 1 Ti at 1.94 Å
O ×1 at 0.7542 0.0210 0.4131; neighbours 1 P at 1.53 Å, 1 Re at 1.97 Å
O ×1 at 0.3391 0.2850 0.2704; neighbours 1 P at 1.51 Å, 1 Ti at 1.91 Å
O ×1 at 0.3507 0.5684 0.7629; neighbours 1 P at 1.51 Å, 1 Ti at 1.90 Å
O ×1 at 0.6147 0.6402 0.3979; neighbours 1 P at 1.54 Å, 1 Re at 1.93 Å
O ×1 at 0.2287 0.8046 0.8014; neighbours 1 P at 1.51 Å, 1 Ti at 1.89 Å
O ×1 at 0.0017 0.9335 0.6957; neighbours 1 P at 1.54 Å, 1 Re at 1.90 Å
O ×1 at 0.9867 0.4291 0.7700; neighbours 1 P at 1.51 Å, 1 Ti at 1.91 Å
O ×1 at 0.5853 0.2092 0.5543; neighbours 1 P at 1.50 Å, 1 Ti at 1.95 Å
O ×1 at 0.5954 0.8439 0.0866; neighbours 1 P at 1.51 Å, 1 Ti at 1.94 Å
O ×1 at 0.7991 0.0802 0.7421; neighbours 1 P at 1.55 Å, 1 Re at 1.92 Å
O ×1 at 0.3475 0.4700 0.0541; neighbours 1 P at 1.50 Å, 1 Ti at 1.95 Å
O ×1 at 0.2427 0.7108 0.1037; neighbours 1 P at 1.51 Å, 1 Ti at 1.93 Å
Volume 225.3 Å³ per formula unit, formation energy −40.72 eV per formula unit

RhPO10
Space group P1 (No. 1), 48 atoms in the conventional cell
Cell: a = 6.108 Å, b = 6.283 Å, c = 19.927 Å, α = 81.22 °, β = 85.03 °, γ = 78.40 °
P ×1 at 0.8285 0.2572 0.3689; neighbours 4 O at 1.48–1.65 Å
P ×1 at 0.4592 0.7233 0.1659; neighbours 4 O at 1.45–1.82 Å
P ×1 at 0.0787 0.6152 0.6336; neighbours 4 O at 1.48–1.65 Å
P ×1 at 0.8548 0.2240 0.8732; neighbours 4 O at 1.45–1.64 Å
Rh ×1 at 0.3580 0.4219 0.2874; neighbours 5 O at 1.71–2.03 Å
Rh ×1 at 0.5554 0.4110 0.7098; neighbours 5 O at 1.70–2.09 Å
Rh ×1 at 0.9581 0.4377 0.5003; neighbours 4 O at 1.69–2.10 Å
Rh ×1 at 0.8422 0.7426 0.9432; neighbours 4 O at 1.68–1.97 Å
O ×1 at 0.2883 0.6302 0.3363; neighbours 1 Rh at 1.71 Å
O ×1 at 0.8657 0.8523 0.2530; neighbours 1 O at 1.20 Å
O ×1 at 0.5701 0.2195 0.6559; neighbours 1 Rh at 1.72 Å
O ×1 at 0.4326 0.9034 0.8050; neighbours 1 O at 1.21 Å
O ×1 at 0.2185 0.1855 0.3228; neighbours 1 O at 1.44 Å, 1 Rh at 1.87 Å
O ×1 at 0.1285 0.5285 0.2207; neighbours 1 O at 1.32 Å, 1 Rh at 1.96 Å
O ×1 at 0.6891 0.6587 0.6808; neighbours 1 O at 1.43 Å, 1 Rh at 1.89 Å
O ×1 at 0.8064 0.2051 0.7523; neighbours 1 O at 1.43 Å, 1 Rh at 1.96 Å
O ×1 at 0.8876 0.9662 0.1997; neighbours 1 O at 1.20 Å
O ×1 at 0.5586 0.5008 0.2161; neighbours 1 P at 1.63 Å, 1 Rh at 1.87 Å
O ×1 at 0.2974 0.9306 0.7622; neighbours 1 O at 1.21 Å
O ×1 at 0.3928 0.4208 0.7836; neighbours 1 Rh at 1.70 Å
O ×1 at 0.0049 0.0172 0.6039; neighbours 1 O at 1.34 Å
O ×1 at 0.0052 0.5648 0.8794; neighbours 1 O at 1.43 Å, 1 Rh at 1.90 Å
O ×1 at 0.8751 0.8585 0.4048; neighbours 1 O at 1.34 Å
O ×1 at 0.8495 0.1137 0.0515; neighbours 1 O at 1.21 Å
O ×1 at 0.2311 0.4175 0.4739; neighbours 1 Rh at 1.69 Å
O ×1 at 0.0009 0.6921 0.0129; neighbours 1 Rh at 1.72 Å
O ×1 at 0.6843 0.4619 0.5265; neighbours 1 Rh at 1.69 Å
O ×1 at 0.3344 0.2984 0.0570; neighbours 1 O at 1.21 Å
O ×1 at 0.5001 0.9656 0.5312; neighbours 1 O at 1.21 Å
O ×1 at 0.3336 0.1505 0.0250; neighbours 1 O at 1.21 Å
O ×1 at 0.4068 0.9240 0.4851; neighbours 1 O at 1.21 Å
O ×1 at 0.5643 0.7497 0.9499; neighbours 1 Rh at 1.68 Å
O ×1 at 0.6020 0.2531 0.3485; neighbours 1 P at 1.48 Å, 1 Rh at 2.03 Å
O ×1 at 0.5595 0.7134 0.0974; neighbours 1 P at 1.45 Å
O ×1 at 0.3014 0.6239 0.6558; neighbours 1 P at 1.48 Å, 1 Rh at 2.09 Å
O ×1 at 0.6225 0.2931 0.8959; neighbours 1 P at 1.45 Å
O ×1 at 0.9015 0.0425 0.4267; neighbours 1 O at 1.34 Å, 1 P at 1.65 Å
O ×1 at 0.8219 0.2892 0.0717; neighbours 1 O at 1.21 Å
O ×1 at 0.9960 0.8338 0.5782; neighbours 1 O at 1.34 Å, 1 P at 1.65 Å
O ×1 at 0.0355 0.3361 0.9051; neighbours 1 O at 1.43 Å, 1 P at 1.64 Å
O ×1 at 0.8776 0.4409 0.4000; neighbours 1 P at 1.48 Å, 1 Rh at 2.10 Å
O ×1 at 0.3998 0.9108 0.2037; neighbours 1 P at 1.46 Å
O ×1 at 0.0398 0.4318 0.6002; neighbours 1 P at 1.48 Å, 1 Rh at 2.09 Å
O ×1 at 0.9645 0.9786 0.8843; neighbours 1 P at 1.54 Å, 1 Rh at 1.97 Å
O ×1 at 0.9925 0.2092 0.3031; neighbours 1 O at 1.44 Å, 1 P at 1.61 Å
O ×1 at 0.1905 0.6410 0.1634; neighbours 1 O at 1.32 Å, 1 P at 1.82 Å
O ×1 at 0.9120 0.6479 0.7000; neighbours 1 O at 1.43 Å, 1 P at 1.61 Å
O ×1 at 0.9220 0.3060 0.7942; neighbours 1 O at 1.43 Å, 1 P at 1.62 Å
Volume 184.8 Å³ per formula unit, formation energy −5.61 eV per formula unit

RhPO4
Space group Imma (No. 74), 72 atoms in the conventional cell
Cell: a = 10.344 Å, b = 13.054 Å, c = 6.376 Å
P ×8 at 0.2500 0.4237 0.7500; neighbours 4 O at 1.49–1.61 Å
P ×4 at 0.0000 0.7500 0.9204; neighbours 4 O at 1.51–1.58 Å
Rh ×8 at 0.2500 0.3684 0.2500; neighbours 6 O at 1.99–2.04 Å
Rh ×4 at 0.0000 0.5000 0.0000; neighbours 6 O at 2.00–2.02 Å
O ×16 at 0.3627 0.5072 0.7212; neighbours 1 P at 1.61 Å, 2 Rh at 2.00 Å
O ×16 at 0.7239 0.6388 0.0595; neighbours 1 P at 1.49 Å, 1 Rh at 1.99 Å
O ×8 at 0.0000 0.1531 0.9506; neighbours 1 P at 1.51 Å, 1 Rh at 2.02 Å
O ×8 at 0.1225 0.7500 0.7737; neighbours 1 P at 1.58 Å, 2 Rh at 2.04 Å
Volume 71.7 Å³ per formula unit, formation energy −10.66 eV per formula unit

RhW2P3O15
Space group C2/c (No. 15), 336 atoms in the conventional cell
Cell: a = 36.922 Å, b = 12.746 Å, c = 9.422 Å, β = 102.16 °
P ×8 at 0.8672 0.7093 0.5860; neighbours 4 O at 1.50–1.58 Å
P ×8 at 0.8631 0.2284 0.5623; neighbours 4 O at 1.50–1.58 Å
P ×8 at 0.8850 0.9749 0.9515; neighbours 4 O at 1.49–1.58 Å
P ×8 at 0.7453 0.3179 0.7632; neighbours 4 O at 1.50–1.56 Å
P ×8 at 0.8857 0.5333 0.4089; neighbours 4 O at 1.50–1.58 Å
P ×4 at 0.5000 0.5717 0.7500; neighbours 4 O at 1.50–1.55 Å
P ×4 at 0.0000 0.5682 0.7500; neighbours 4 O at 1.51–1.56 Å
Rh ×8 at 0.7558 0.9863 0.9967; neighbours 6 O at 1.94–2.00 Å
Rh ×8 at 0.5058 0.2490 0.0032; neighbours 6 O at 1.93–1.99 Å
W ×8 at 0.6909 0.1116 0.7005; neighbours 6 O at 1.74–2.07 Å
W ×8 at 0.9383 0.8738 0.7154; neighbours 6 O at 1.74–2.08 Å
W ×8 at 0.9387 0.3753 0.6821; neighbours 6 O at 1.74–2.07 Å
W ×8 at 0.8145 0.8630 0.3067; neighbours 6 O at 1.74–2.07 Å
O ×8 at 0.7306 0.3660 0.6155; neighbours 1 P at 1.51 Å, 1 Rh at 1.99 Å
O ×8 at 0.8597 0.8857 0.9954; neighbours 2 P at 1.58 Å
O ×8 at 0.5168 0.1283 0.8859; neighbours 1 P at 1.51 Å, 1 Rh at 1.99 Å
O ×8 at 0.8450 0.5018 0.3818; neighbours 1 P at 1.52 Å, 1 W at 2.00 Å
O ×8 at 0.8900 0.6394 0.4975; neighbours 2 P at 1.58 Å
O ×8 at 0.7146 0.2397 0.7868; neighbours 1 P at 1.56 Å, 1 W at 1.95 Å
O ×8 at 0.8420 0.7774 0.4793; neighbours 1 P at 1.50 Å, 1 W at 2.04 Å
O ×8 at 0.5327 0.9954 0.7309; neighbours 1 P at 1.56 Å, 1 W at 1.94 Å
O ×8 at 0.9037 0.2591 0.6028; neighbours 1 P at 1.52 Å, 1 W at 2.00 Å
O ×8 at 0.9889 0.1325 0.6112; neighbours 1 P at 1.50 Å, 1 Rh at 1.99 Å
O ×8 at 0.8972 0.7717 0.6866; neighbours 1 P at 1.52 Å, 1 W at 1.97 Å
O ×8 at 0.8462 0.2251 0.6940; neighbours 1 P at 1.50 Å, 1 W at 2.07 Å
O ×8 at 0.9110 0.4562 0.5013; neighbours 1 P at 1.50 Å, 1 W at 2.07 Å
O ×8 at 0.8969 0.5592 0.2677; neighbours 1 P at 1.51 Å, 1 W at 2.06 Å
O ×8 at 0.8585 0.0443 0.8464; neighbours 1 P at 1.52 Å, 1 W at 1.98 Å
O ×8 at 0.8430 0.2967 0.4418; neighbours 1 P at 1.50 Å, 1 W at 2.01 Å
O ×8 at 0.8474 0.6389 0.6717; neighbours 1 P at 1.50 Å, 1 W at 2.07 Å
O ×8 at 0.7803 0.2509 0.7593; neighbours 1 P at 1.55 Å, 1 W at 1.92 Å
O ×8 at 0.9669 0.9993 0.7597; neighbours 1 P at 1.55 Å, 1 W at 1.91 Å
O ×8 at 0.9134 0.9267 0.8808; neighbours 1 P at 1.49 Å, 1 W at 2.08 Å
O ×8 at 0.7567 0.3908 0.8895; neighbours 1 P at 1.50 Å, 1 Rh at 2.00 Å
O ×8 at 0.9004 0.0321 0.0907; neighbours 1 P at 1.50 Å, 1 W at 2.02 Å
O ×8 at 0.7164 0.0336 0.8380; neighbours 1 W at 1.74 Å, 1 Rh at 1.95 Å
O ×8 at 0.9701 0.3368 0.5772; neighbours 1 W at 1.74 Å, 1 Rh at 1.95 Å
O ×8 at 0.7185 0.0951 0.5720; neighbours 1 W at 1.75 Å, 1 Rh at 1.97 Å
O ×8 at 0.7950 0.9344 0.1519; neighbours 1 W at 1.74 Å, 1 Rh at 1.94 Å
O ×8 at 0.7914 0.9261 0.4261; neighbours 1 W at 1.75 Å, 1 Rh at 1.95 Å
O ×8 at 0.9565 0.8362 0.5651; neighbours 1 W at 1.76 Å, 1 Rh at 1.99 Å
O ×8 at 0.9550 0.3009 0.8376; neighbours 1 W at 1.74 Å, 1 Rh at 1.96 Å
O ×8 at 0.9675 0.7973 0.8438; neighbours 1 W at 1.74 Å, 1 Rh at 1.93 Å
Volume 270.9 Å³ per formula unit, formation energy −45.59 eV per formula unit